## RbF with fluorides of group 13 (computed, from a machine-learned potential, ±0.04 eV)

element  reaction             energy per formula unit of product (eV)
B        BF3 + RbF → RbBF4    -1.82
Al       AlF3 + RbF → RbAlF4  -0.70
Tl       TlF3 + RbF → RbTlF4  -0.63

## RbCl with chlorides of the 3d metals

element,reaction,reaction energy per formula unit formed (eV)
Mn,MnCl2 + RbCl → RbMnCl3,−0.26
Fe,FeCl2 + RbCl → RbFeCl3,−0.29
Co,CoCl2 + RbCl → RbCoCl3,−0.27
Ni,NiCl2 + RbCl → RbNiCl3,−0.25
Cu,CuCl2 + RbCl → RbCuCl3,−0.17

## RbI with iodides of the 3d metals (±0.05 eV)

| element | reaction | energy per formula unit of product (eV) |
| --- | --- | --- |
| Mn | MnI2 + 2 RbI = Rb2MnI4 | 0.01 |
| Fe | FeI2 + 2 RbI = Rb2FeI4 | -0.04 |
| Co | CoI2 + 2 RbI = Rb2CoI4 | -0.16 |
| Zn | ZnI2 + 2 RbI = Rb2ZnI4 | -0.19 |